## CaRuO3 polymorphs (computed, ±7 meV/atom)

1) Pnma, 56.0 Å³ per formula unit, relative energy 0 meV/atom; a = 5.517 Å, b = 7.627 Å, c = 5.327 Å
   Ca (0.058, 0.750, 0.515): 9 O at 2.29–3.12 Å
   Ru (0.000, 0.500, 0.000): 6 O at 1.98 Å
   O (0.298, 0.548, 0.802): 2 Ru at 1.99 Å, 3 Ca at 2.32–2.66 Å
   O (0.473, 0.750, 0.405): 2 Ru at 1.98 Å, 3 Ca at 2.29–3.12 Å
2) Pm-3m, 58.1 Å³ per formula unit, relative energy 153 meV/atom; a = 3.873 Å
   Ca (0.500, 0.500, 0.500): 12 O at 2.74 Å
   Ru (0.000, 0.000, 0.000): 6 O at 1.94 Å
   O (0.000, 0.000, 0.500): 2 Ru at 1.94 Å, 4 Ca at 2.74 Å

* * *

## Relaxed crystal structures (±0.05 eV/atom)

CeRuSi2
Space group P2_1/m (No. 11), 8 atoms in the conventional cell
Cell: a = 4.455 Å, b = 4.088 Å, c = 8.267 Å, β = 102.87 °
Ce ×2 at 0.4079 0.7500 0.2991
Si ×2 at 0.0422 0.7500 0.5916
Si ×2 at 0.6685 0.7500 0.9939
Ru ×2 at 0.1159 0.7500 0.8879
Volume 73.4 Å³ per formula unit, formation energy -0.882 eV/atom

---

CeRu3Si2
Space group P6/mmm (No. 191), 6 atoms in the conventional cell
Cell: a = 5.582 Å, c = 3.586 Å
Ce ×1 at 0.0000 0.0000 0.0000
Si ×2 at 0.3333 0.6667 0.0000
Ru ×3 at 0.0000 0.5000 0.5000
Volume 96.8 Å³ per formula unit, formation energy -0.667 eV/atom
Same arrangement of atoms: LuCo3B2, HoCo3B2, ScCo3B2

---

CeRuSn3
Space group Pm-3n (No. 223), 40 atoms in the conventional cell
Cell: a = 9.644 Å
Ce ×6 at 0.5000 0.0000 0.2500
Ce ×2 at 0.0000 0.0000 0.0000
Sn ×24 at 0.3167 0.8450 0.0000
Ru ×8 at 0.2500 0.7500 0.2500
Volume 112.1 Å³ per formula unit, formation energy -0.638 eV/atom
Same arrangement of atoms: SmRuSn3, LaRuSn3

---

CeRuSn
Space group C2/m (No. 12), 24 atoms in the conventional cell
Cell: a = 11.461 Å, b = 4.746 Å, c = 10.163 Å, β = 103.44 °
Ce ×4 at 0.3752 0.5000 0.0918
Ce ×4 at 0.1371 0.0000 0.4143
Sn ×4 at 0.0762 0.5000 0.6541
Sn ×4 at 0.0929 0.5000 0.1514
Ru ×4 at 0.1836 0.0000 0.6500
Ru ×4 at 0.3039 0.5000 0.8099
Volume 67.2 Å³ per formula unit, formation energy -0.675 eV/atom

* * *

## Median bond lengths in relaxed crystals

bond   neighbours  average length, median (Å)  average length, middle 80% (Å)  crystals  example
Ru–Cl  6           2.36                        2.32–2.38                       7         RuCl3

* * *

## Mixtures of solids and their lowest-energy products at 0 K

4 RuCl3 + 3 Ti ⟶ 4 Ru + 3 TiCl4
Formation energies (kJ/mol): RuCl3 -257; Ti 0; Ru 0; TiCl4 -828.
ΔE = 4×(0) + 3×(-828) − 4×(-257) − 3×(0) = -1456 ± 40 kJ/mol

HfS2 + Ru: no products of lower energy found